## SmMn6Sn6 polymorphs (calculated, machine-learned potential, ±2 kcal/mol)

A) P6/mmm, 236.6 Å³ per formula unit, relative energy 0.3 kcal/mol; a = 5.510 Å, c = 8.998 Å
   Sm: 8 Sn at 3.04–3.18 Å, 12 Mn at 3.55 Å
   Mn: 6 Sn at 2.74–2.87 Å, 4 Mn at 2.75 Å, 2 Sm at 3.55 Å
   Sn: 6 Mn at 2.74–2.87 Å, 1 to 3 Sn at 2.91–3.18 Å, 0 to 3 Sm at 3.04–3.18 Å

B) Immm, 236.4 Å³ per formula unit, relative energy 0.0 kcal/mol; a = 5.512 Å, b = 9.011 Å, c = 28.552 Å
   Sm: 8 Sn at 3.04–3.22 Å, 12 Mn at 3.51–3.59 Å
   Mn: 6 Sn at 2.72–2.87 Å, 4 Mn at 2.75 Å, 2 Sm at 3.51–3.59 Å
   Sn: 6 Mn at 2.72–2.87 Å, 3 to 7 Sn at 2.92–3.47 Å, 0 to 3 Sm at 3.04–3.22 Å